Relaxed crystal structures (calculated, from a machine-learned potential, ±0.03 eV per atom)

### MgV5O12
Space group P1 (No. 1), 18 atoms in the conventional cell
Cell: a = 5.785 Å, b = 6.520 Å, c = 6.657 Å, α = 79.55 °, β = 74.84 °, γ = 74.69 °
Mg ×1 at 0.3399 0.3090 0.7021
V ×1 at 0.7370 0.5925 0.8262
V ×1 at 0.2542 0.8005 0.6151
V ×1 at 0.7491 0.2072 0.3412
V ×1 at 0.2217 0.4021 0.1987
V ×1 at 0.2627 0.9306 0.0600
O ×1 at 0.6110 0.8113 0.9513
O ×1 at 0.7389 0.3874 0.0094
O ×1 at 0.2211 0.0072 0.7691
O ×1 at 0.5226 0.5745 0.6781
O ×1 at 0.7112 0.1004 0.5863
O ×1 at 0.0547 0.5880 0.6942
O ×1 at 0.9305 0.3914 0.3455
O ×1 at 0.3090 0.8758 0.3569
O ×1 at 0.4120 0.3314 0.3808
O ×1 at 0.9104 0.0118 0.1970
O ×1 at 0.2041 0.6454 0.0772
O ×1 at 0.3099 0.2314 0.0128
Volume 232.1 Å³ per formula unit, formation energy −43.53 eV per formula unit

### Mg3V2O8
Space group R-3m (No. 166), 39 atoms in the conventional cell
Cell: a = 5.990 Å, c = 13.679 Å
Mg ×9 at 0.8333 0.6667 0.6667
V ×6 at 0.6667 0.3333 0.4578
O ×18 at 0.3081 0.1540 0.9171
O ×6 at 0.6667 0.3333 0.5906
Volume 141.7 Å³ per formula unit, formation energy −36.18 eV per formula unit